# Relaxed crystal structure (computed, ±5 kJ/mol per atom)

### SrMgSn
Space group Pnma (No. 62), 12 atoms in the conventional cell
Cell: a = 8.128 Å, b = 4.845 Å, c = 8.804 Å
Sr ×4; neighbours 6 Sn at 3.40–4.14 Å, 6 Mg at 3.48–3.83 Å, 6 Sr at 4.12–4.84 Å
Mg ×4; neighbours 4 Sn at 2.93–3.05 Å, 6 Sr at 3.48–3.83 Å
Sn ×4; neighbours 4 Mg at 2.93–3.05 Å, 6 Sr at 3.40–4.14 Å
Volume 86.7 Å³ per formula unit, formation energy -193 kJ/mol